# Crystal structures (computed, ±0.9 kcal/mol per atom)

### TmCl2
Space group Pbca (No. 61), 24 atoms in the conventional cell
Cell: a = 6.690 Å, b = 13.124 Å, c = 6.916 Å
Tm ×8 at 0.2678 0.1124 0.0432; neighbours 7 Cl at 2.76–2.90 Å
Cl ×8 at 0.0013 0.9711 0.2365; neighbours 4 Tm at 2.84–2.90 Å
Cl ×8 at 0.1445 0.2949 0.8856; neighbours 3 Tm at 2.76–2.84 Å
Volume 75.9 Å³ per formula unit, formation energy -173 kcal/mol

### UCl3
Space group P6_3/m (No. 176), 8 atoms in the conventional cell
Cell: a = 7.381 Å, c = 4.284 Å
U ×2 at 0.6667 0.3333 0.7500; neighbours 9 Cl at 2.90 Å
Cl ×6 at 0.6134 0.6986 0.7500; neighbours 3 U at 2.90 Å
Volume 101.0 Å³ per formula unit, formation energy -211 kcal/mol

### UCl6
Space group P-3m1 (No. 164), 21 atoms in the conventional cell
Cell: a = 10.812 Å, c = 5.905 Å
U ×2 at 0.6667 0.3333 0.5171; neighbours 6 Cl at 2.45 Å
U ×1 at 0.0000 0.0000 0.0000; neighbours 6 Cl at 2.45 Å
Cl ×6 at 0.2267 0.7733 0.7229; neighbours 1 U at 2.45 Å
Cl ×6 at 0.1068 0.8932 0.2390; neighbours 1 U at 2.45 Å
Cl ×6 at 0.4400 0.5600 0.2427; neighbours 1 U at 2.45 Å
Volume 199.3 Å³ per formula unit, formation energy -261 kcal/mol

### VCl3
Space group R-3 (No. 148), 24 atoms in the conventional cell
Cell: a = 6.024 Å, c = 17.262 Å
V ×6 at 0.3333 0.6667 0.3332; neighbours 6 Cl at 2.37 Å
Cl ×18 at 0.3123 0.3328 0.2549; neighbours 2 V at 2.37 Å
Volume 90.4 Å³ per formula unit, formation energy -141 kcal/mol

### VCl5
Space group P-1 (No. 2), 12 atoms in the conventional cell
Cell: a = 5.906 Å, b = 6.439 Å, c = 8.730 Å, α = 109.14 °, β = 90.88 °, γ = 116.03 °
V ×2 at 0.3917 0.2744 0.2743; neighbours 6 Cl at 2.15–2.47 Å
Cl ×2 at 0.7430 0.6841 0.4553; neighbours 2 V at 2.47 Å
Cl ×2 at 0.6186 0.1224 0.3510; neighbours 1 V at 2.18 Å
Cl ×2 at 0.5751 0.3144 0.0671; neighbours 1 V at 2.15 Å
Cl ×2 at 0.1956 0.4890 0.2528; neighbours 1 V at 2.20 Å
Cl ×2 at 0.0515 0.9217 0.1681; neighbours 1 V at 2.15 Å
Volume 138.4 Å³ per formula unit, formation energy -143 kcal/mol

### WCl6
Space group R-3 (No. 148), 21 atoms in the conventional cell
Cell: a = 6.007 Å, c = 16.585 Å
W ×3 at 0.6667 0.3333 0.3333; neighbours 6 Cl at 2.28 Å
Cl ×18 at 0.6619 0.0209 0.2538; neighbours 1 W at 2.28 Å
Volume 172.8 Å³ per formula unit, formation energy -147 kcal/mol

### WCl3
Space group R-3 (No. 148), 72 atoms in the conventional cell
Cell: a = 14.809 Å, c = 8.388 Å
W ×18 at 0.7853 0.4373 0.1932; neighbours 5 Cl at 2.37–2.39 Å, 4 W at 2.87 Å
Cl ×18 at 0.9237 0.5606 0.0276; neighbours 1 W at 2.39 Å
Cl ×18 at 0.2120 0.6837 0.9906; neighbours 2 W at 2.38 Å
Cl ×18 at 0.8241 0.5903 0.3374; neighbours 2 W at 2.37 Å
Volume 88.5 Å³ per formula unit, formation energy -84 kcal/mol

### WCl6
Space group P-3m1 (No. 164), 21 atoms in the conventional cell
Cell: a = 10.335 Å, c = 5.592 Å
W ×2 at 0.6667 0.3333 0.5132; neighbours 6 Cl at 2.28 Å
W ×1 at 0.0000 0.0000 0.0000; neighbours 6 Cl at 2.28 Å
Cl ×6 at 0.2293 0.7707 0.7228; neighbours 1 W at 2.28 Å
Cl ×6 at 0.1041 0.8959 0.2355; neighbours 1 W at 2.28 Å
Cl ×6 at 0.4374 0.5626 0.2511; neighbours 1 W at 2.28 Å
Volume 172.4 Å³ per formula unit, formation energy -146 kcal/mol